## Relaxed crystal structures (computed, ±1.2 kcal/mol per atom)

### NaSrMg6
Space group Amm2 (No. 38), 16 atoms in the conventional cell
Cell: a = 5.322 Å, b = 6.727 Å, c = 12.309 Å
Na ×2 at 0.5000 0.5000 0.3506; neighbours 10 Mg at 3.22–3.80 Å, 2 Sr at 3.37 Å
Sr ×2 at 0.0000 0.5000 0.1830; neighbours 2 Na at 3.37 Å, 10 Mg at 3.39–3.51 Å
Mg ×4 at 0.5000 0.2490 0.0741; neighbours 7 Mg at 3.21–3.39 Å, 2 Na at 3.22–3.80 Å, 2 Sr at 3.42 Å
Mg ×2 at 0.5000 0.0000 0.3139; neighbours 8 Mg at 3.36–3.40 Å, 2 Na at 3.39 Å
Mg ×4 at 0.0000 0.7644 0.4287; neighbours 6 Mg at 3.17–3.40 Å, 2 Na at 3.34 Å, 2 Sr at 3.51 Å
Mg ×2 at 0.0000 0.0000 0.1476; neighbours 8 Mg at 3.23–3.36 Å, 2 Sr at 3.39 Å
Volume 220.3 Å³ per formula unit, formation energy 16 kcal/mol

### TlMo6O17
Space group P-3m1 (No. 164), 24 atoms in the conventional cell
Cell: a = 5.538 Å, c = 13.843 Å
Tl ×1 at 0.0000 0.0000 0.5000; neighbours 6 O at 2.91 Å
Mo ×2 at 0.0000 0.0000 0.7846; neighbours 6 O at 1.77–2.11 Å
Mo ×2 at 0.6667 0.3333 0.0690; neighbours 6 O at 1.86–2.02 Å
Mo ×2 at 0.6667 0.3333 0.6381; neighbours 4 O at 1.72–1.77 Å
O ×3 at 0.5000 0.5000 0.0000; neighbours 2 Mo at 1.86 Å
O ×2 at 0.6667 0.3333 0.5135; neighbours 1 Mo at 1.72 Å
O ×6 at 0.8366 0.1634 0.1555; neighbours 2 Mo at 1.77–2.02 Å
O ×6 at 0.1584 0.8416 0.3207; neighbours 2 Mo at 1.77–2.11 Å, 1 Tl at 2.91 Å
Volume 367.7 Å³ per formula unit, formation energy -1060 kcal/mol

### Tl3V24S32
Space group P1 (No. 1), 59 atoms in the conventional cell
Cell: a = 8.578 Å, b = 9.275 Å, c = 13.240 Å, α = 97.95 °, β = 106.21 °, γ = 91.68 °
Tl ×1 at 0.0186 0.9930 0.0716; neighbours 8 S at 2.64–3.57 Å
Tl ×1 at 0.6789 0.6492 0.3291; neighbours 8 S at 2.63–3.50 Å, 1 V at 2.72 Å
Tl ×1 at 0.3302 0.2889 0.6593; neighbours 8 S at 2.76–3.58 Å
V ×1 at 0.1974 0.0240 0.9180; neighbours 5 S at 2.38–2.48 Å, 2 V at 2.70–2.87 Å
V ×1 at 0.0986 0.7024 0.9825; neighbours 6 S at 2.29–2.88 Å, 1 V at 2.87 Å
V ×1 at 0.4324 0.3503 0.9635; neighbours 6 S at 2.35–2.69 Å
V ×1 at 0.3442 0.2942 0.2460; neighbours 5 S at 2.28–2.44 Å
V ×1 at 0.7787 0.0592 0.3190; neighbours 6 S at 2.33–2.53 Å, 1 V at 2.77 Å
V ×1 at 0.4742 0.8678 0.2953; neighbours 5 S at 2.29–2.54 Å, 1 Tl at 2.72 Å
V ×1 at 0.0853 0.6556 0.2473; neighbours 6 S at 2.31–2.50 Å
V ×1 at 0.8498 0.4097 0.1600; neighbours 6 S at 2.36–2.60 Å, 1 V at 2.87 Å
V ×1 at 0.1253 0.1286 0.3610; neighbours 6 S at 2.28–2.52 Å, 1 V at 2.48 Å
V ×1 at 0.0300 0.0050 0.4899; neighbours 6 S at 2.27–2.88 Å, 2 V at 2.48–2.77 Å
V ×1 at 0.5000 0.8431 0.5444; neighbours 6 S at 2.33–2.55 Å
V ×1 at 0.1976 0.5788 0.4959; neighbours 6 S at 2.40–2.72 Å
V ×1 at 0.8100 0.4271 0.4988; neighbours 6 S at 2.36–2.78 Å
V ×1 at 0.4993 0.1605 0.4341; neighbours 6 S at 2.39–2.53 Å
V ×1 at 0.8509 0.8818 0.6188; neighbours 6 S at 2.33–2.51 Å, 2 V at 2.63–2.82 Å
V ×1 at 0.7197 0.7776 0.7538; neighbours 6 S at 2.39–2.63 Å, 2 V at 2.60–2.63 Å
V ×1 at 0.2326 0.6430 0.7937; neighbours 6 S at 2.38–2.57 Å
V ×1 at 0.9480 0.3446 0.7437; neighbours 6 S at 2.38–2.58 Å
V ×1 at 0.6878 0.0848 0.8607; neighbours 5 S at 2.25–2.49 Å, 1 V at 2.75 Å
V ×1 at 0.1926 0.9169 0.7027; neighbours 6 S at 2.32–3.21 Å, 2 V at 2.82–2.87 Å
V ×1 at 0.5735 0.5175 0.6932; neighbours 5 S at 2.33–2.53 Å, 1 V at 2.60 Å
V ×1 at 0.5995 0.7083 0.0245; neighbours 6 S at 2.43–2.53 Å
V ×1 at 0.9421 0.4201 0.9684; neighbours 6 S at 2.39–2.57 Å, 2 V at 2.87 Å
V ×1 at 0.5227 0.0299 0.0033; neighbours 6 S at 2.37–2.73 Å, 2 V at 2.70–2.75 Å
S ×1 at 0.8824 0.6378 0.0734; neighbours 5 V at 2.44–2.58 Å, 1 Tl at 3.47 Å
S ×1 at 0.3517 0.1929 0.0671; neighbours 4 V at 2.35–2.44 Å, 1 Tl at 3.38 Å
S ×1 at 0.6025 0.9196 0.1655; neighbours 4 V at 2.35–2.51 Å, 1 Tl at 3.50 Å
S ×1 at 0.1201 0.4150 0.1497; neighbours 4 V at 2.36–2.49 Å
S ×1 at 0.6992 0.2756 0.9939; neighbours 5 V at 2.30–2.73 Å
S ×1 at 0.2579 0.7312 0.1553; neighbours 3 V at 2.29–2.40 Å, 1 Tl at 3.33 Å
S ×1 at 0.5632 0.5124 0.1222; neighbours 3 V at 2.38–2.60 Å, 1 Tl at 2.75 Å
S ×1 at 0.9144 0.1702 0.2083; neighbours 3 V at 2.39–2.43 Å, 1 Tl at 2.64 Å
S ×1 at 0.6243 0.2866 0.3278; neighbours 4 V at 2.35–2.53 Å, 1 Tl at 3.38 Å
S ×1 at 0.9809 0.8882 0.3137; neighbours 4 V at 2.35–2.50 Å, 2 Tl at 3.43–3.57 Å
S ×1 at 0.3317 0.7061 0.3872; neighbours 4 V at 2.35–2.54 Å, 1 Tl at 3.32 Å
S ×1 at 0.9544 0.2282 0.4516; neighbours 4 V at 2.27–2.36 Å, 1 Tl at 3.58 Å
S ×1 at 0.3096 0.0566 0.2678; neighbours 4 V at 2.28–2.40 Å, 1 Tl at 3.03 Å
S ×1 at 0.9468 0.5114 0.3467; neighbours 4 V at 2.42–2.78 Å, 1 Tl at 2.63 Å
S ×1 at 0.3025 0.3526 0.4184; neighbours 4 V at 2.40–2.51 Å, 1 Tl at 3.27 Å
S ×1 at 0.6833 0.9688 0.4558; neighbours 6 V at 2.40–2.88 Å, 1 Tl at 3.19 Å
S ×1 at 0.3122 0.0359 0.5179; neighbours 5 V at 2.35–3.21 Å, 1 Tl at 2.76 Å
S ×1 at 0.6882 0.6499 0.5724; neighbours 5 V at 2.44–2.54 Å, 1 Tl at 3.20 Å
S ×1 at 0.0685 0.4887 0.6368; neighbours 4 V at 2.40–2.63 Å, 1 Tl at 2.93 Å
S ×1 at 0.6619 0.0038 0.6885; neighbours 4 V at 2.25–2.39 Å
S ×1 at 0.0455 0.7786 0.5417; neighbours 4 V at 2.29–2.40 Å
S ×1 at 0.6773 0.3057 0.6055; neighbours 4 V at 2.41–2.53 Å, 1 Tl at 3.25 Å
S ×1 at 0.0257 0.1058 0.6627; neighbours 4 V at 2.32–2.52 Å, 1 Tl at 3.09 Å
S ×1 at 0.4025 0.7291 0.6783; neighbours 6 V at 2.48–2.72 Å
S ×1 at 0.0228 0.8255 0.7942; neighbours 6 V at 2.35–2.80 Å
S ×1 at 0.4866 0.5278 0.8552; neighbours 4 V at 2.44–2.53 Å, 1 Tl at 3.12 Å
S ×1 at 0.9641 0.1791 0.8832; neighbours 4 V at 2.40–2.54 Å, 1 Tl at 3.16 Å
S ×1 at 0.3389 0.8097 0.9538; neighbours 5 V at 2.38–2.44 Å
S ×1 at 0.8289 0.5452 0.8187; neighbours 5 V at 2.33–2.88 Å
S ×1 at 0.3890 0.0996 0.8272; neighbours 5 V at 2.43–2.69 Å, 1 Tl at 2.96 Å
S ×1 at 0.7111 0.8726 0.9305; neighbours 4 V at 2.28–2.51 Å, 1 Tl at 2.86 Å
S ×1 at 0.1738 0.4692 0.9088; neighbours 5 V at 2.39–2.58 Å
Volume 999.2 Å³ per formula unit, formation energy -1149 kcal/mol

### Na4IrO4
Space group I4/m (No. 87), 18 atoms in the conventional cell
Cell: a = 7.128 Å, c = 4.681 Å
Na ×8 at 0.4061 0.1952 0.0000; neighbours 5 O at 2.26–2.55 Å
Ir ×2 at 0.0000 0.0000 0.0000; neighbours 4 O at 1.91 Å
O ×8 at 0.7456 0.0839 0.0000; neighbours 1 Ir at 1.91 Å, 5 Na at 2.26–2.55 Å
Volume 118.9 Å³ per formula unit, formation energy -291 kcal/mol

### MgYMo3O8
Space group P3m1 (No. 156), 13 atoms in the conventional cell
Cell: a = 5.758 Å, c = 5.630 Å
Y ×1 at 0.3333 0.6667 0.7369; neighbours 6 O at 2.29–2.33 Å
Mg ×1 at 0.3333 0.6667 0.2362; neighbours 6 O at 2.00 Å
Mo ×3 at 0.8530 0.7060 0.2587; neighbours 6 O at 2.03–2.08 Å, 2 Mo at 2.54 Å
O ×3 at 0.4943 0.9887 0.4467; neighbours 1 Mg at 2.00 Å, 2 Mo at 2.08 Å, 1 Y at 2.29 Å
O ×1 at 0.6667 0.3333 0.0955; neighbours 3 Mo at 2.07 Å
O ×3 at 0.6610 0.8305 0.0318; neighbours 1 Mg at 2.00 Å, 2 Mo at 2.04 Å, 1 Y at 2.33 Å
O ×1 at 0.0000 0.0000 0.5089; neighbours 3 Mo at 2.03 Å
Volume 161.7 Å³ per formula unit, formation energy -722 kcal/mol

### MgNiO2
Space group P4/mmm (No. 123), 4 atoms in the conventional cell
Cell: a = 2.951 Å, c = 4.162 Å
Mg ×1 at 0.0000 0.0000 0.5000; neighbours 6 O at 2.08 Å
Ni ×1 at 0.5000 0.5000 0.0000; neighbours 6 O at 2.08 Å
O ×1 at 0.5000 0.5000 0.5000; neighbours 2 Ni at 2.08 Å, 4 Mg at 2.09 Å
O ×1 at 0.0000 0.0000 0.0000; neighbours 2 Mg at 2.08 Å, 4 Ni at 2.09 Å
Volume 36.3 Å³ per formula unit, formation energy -203 kcal/mol

### CsMgMnHP3O10
Space group P1 (No. 1), 17 atoms in the conventional cell
Cell: a = 6.557 Å, b = 6.983 Å, c = 7.039 Å, α = 63.81 °, β = 71.17 °, γ = 88.38 °
Cs ×1 at 0.0395 0.1249 0.4928; neighbours 10 O at 2.99–3.88 Å
Mg ×1 at 0.5444 0.8904 0.4851; neighbours 3 O at 1.93–1.96 Å
Mn ×1 at 0.6855 0.5232 0.8301; neighbours 4 O at 2.05–2.29 Å
P ×1 at 0.5255 0.3423 0.5535; neighbours 4 O at 1.49–1.58 Å
P ×1 at 0.1923 0.4940 0.8255; neighbours 4 O at 1.50–1.65 Å
P ×1 at 0.5295 0.7539 0.1421; neighbours 4 O at 1.49–1.61 Å
H ×1 at 0.2771 0.5970 0.1142; neighbours 1 O at 0.99 Å
O ×1 at 0.6739 0.3348 0.6779; neighbours 1 P at 1.49 Å, 1 Mn at 2.05 Å, 1 Cs at 3.01 Å
O ×1 at 0.5184 0.1622 0.4952; neighbours 1 P at 1.49 Å, 1 Mg at 1.93 Å, 2 Cs at 3.16–3.41 Å
O ×1 at 0.2526 0.7277 0.6503; neighbours 1 P at 1.51 Å, 1 Mg at 1.96 Å, 1 Cs at 2.99 Å
O ×1 at 0.2857 0.6805 0.1957; neighbours 1 H at 0.99 Å, 1 P at 1.56 Å, 1 Cs at 3.61 Å
O ×1 at 0.5499 0.9408 0.1864; neighbours 1 P at 1.49 Å, 1 Mg at 1.96 Å, 1 Cs at 3.88 Å
O ×1 at 0.9535 0.4172 0.9327; neighbours 1 P at 1.50 Å, 1 Mn at 2.11 Å, 1 Cs at 3.78 Å
O ×1 at 0.6677 0.7709 0.9182; neighbours 1 P at 1.50 Å, 1 Mn at 2.07 Å, 1 Cs at 3.18 Å
O ×1 at 0.2843 0.3539 0.6849; neighbours 2 P at 1.57–1.65 Å, 1 Cs at 3.23 Å
O ×1 at 0.6044 0.5580 0.3260; neighbours 2 P at 1.58–1.61 Å
O ×1 at 0.3156 0.4387 0.9894; neighbours 1 P at 1.52 Å, 1 Mn at 2.29 Å, 1 Cs at 3.14 Å
Volume 271.2 Å³ per formula unit, formation energy -899 kcal/mol

### CaCeO3
Space group Pnma (No. 62), 20 atoms in the conventional cell
Cell: a = 6.010 Å, b = 8.394 Å, c = 5.779 Å
Ca ×4 at 0.4473 0.2500 0.0137; neighbours 8 O at 2.33–3.05 Å
Ce ×4 at 0.0000 0.5000 0.0000; neighbours 6 O at 2.21–2.27 Å
O ×4 at 0.9315 0.7500 0.1314; neighbours 2 Ce at 2.27 Å, 2 Ca at 2.33–2.43 Å
O ×8 at 0.6910 0.0706 0.1889; neighbours 2 Ce at 2.21–2.23 Å, 3 Ca at 2.33–3.05 Å
Volume 72.9 Å³ per formula unit, formation energy -404 kcal/mol